# Relaxed crystal structures (calculated, ±0.05 eV/atom)

### PrIr4B4
Space group P4_2/n (No. 86), 18 atoms in the conventional cell, origin choice 2
Cell: a = 7.632 Å, c = 3.947 Å
Pr ×2 at 0.7500 0.7500 0.2500
B ×8 at 0.4080 0.5286 0.3571
Ir ×8 at 0.9077 0.1405 0.1416
Volume 114.9 Å³ per formula unit, formation energy -0.529 eV/atom

---

### CeNi4B
Space group P6/mmm (No. 191), 12 atoms in the conventional cell
Cell: a = 5.003 Å, c = 6.999 Å
Ce ×1 at 0.0000 0.0000 0.0000
Ce ×1 at 0.0000 0.0000 0.5000
Ni ×2 at 0.3333 0.6667 0.0000
Ni ×6 at 0.5000 0.0000 0.7076
B ×2 at 0.3333 0.6667 0.5000
Volume 75.9 Å³ per formula unit, formation energy -0.458 eV/atom

---

### LiMg2Pt
Space group Fm-3m (No. 225), 16 atoms in the conventional cell
Cell: a = 6.361 Å
Li ×4 at 0.5000 0.0000 0.5000
Mg ×8 at 0.2500 0.2500 0.7500
Pt ×4 at 0.0000 0.0000 0.5000
Volume 64.3 Å³ per formula unit, formation energy -0.565 eV/atom

---

### MgMn2Fe4O8
Space group Imm2 (No. 44), 30 atoms in the conventional cell
Cell: a = 5.915 Å, b = 6.172 Å, c = 9.143 Å
Mg ×2 at 0.5000 0.0000 0.3997
Mn ×2 at 0.5000 0.0000 0.6937
Mn ×2 at 0.5000 0.5000 0.3449
Fe ×4 at 0.7135 0.5000 0.6963
Fe ×4 at 0.0000 0.2406 0.5041
O ×4 at 0.2244 0.5000 0.4862
O ×4 at 0.2399 0.0000 0.5282
O ×4 at 0.0000 0.2118 0.2863
O ×4 at 0.0000 0.2877 0.7322
Volume 166.9 Å³ per formula unit, formation energy -1.750 eV/atom